## Crystal structures (calculated, ±0.7 kcal/mol per atom)

MgMoW3Se6S2
Space group P1 (No. 1), 13 atoms in the conventional cell
Cell: a = 3.241 Å, b = 3.241 Å, c = 37.767 Å, α = 89.05 °, β = 88.25 °, γ = 60.00 °
Mg ×1; neighbours 2 Se at 2.83–2.90 Å
Mo ×1; neighbours 6 Se at 2.51 Å
W ×1; neighbours 6 Se at 2.52 Å
W ×1; neighbours 6 S at 2.42 Å
W ×1; neighbours 6 Se at 2.52 Å
Se ×1; neighbours 3 Mo at 2.51 Å
Se ×1; neighbours 3 W at 2.52 Å
Se ×1; neighbours 3 W at 2.52 Å
Se ×1; neighbours 3 W at 2.52 Å, 1 Mg at 2.90 Å
Se ×1; neighbours 3 Mo at 2.52 Å, 1 Mg at 2.83 Å
Se ×1; neighbours 3 W at 2.52 Å
S ×1; neighbours 3 W at 2.42 Å
S ×1; neighbours 3 W at 2.42 Å
Volume 343.5 Å³ per formula unit, formation energy -190 kcal/mol

MgMoW2Se4S2
Space group P1 (No. 1), 10 atoms in the conventional cell
Cell: a = 3.229 Å, b = 3.229 Å, c = 32.886 Å, α = 87.81 °, β = 87.59 °, γ = 60.00 °
Mg ×1; neighbours 2 Se at 2.83–2.90 Å
Mo ×1; neighbours 6 Se at 2.51 Å
W ×1; neighbours 6 S at 2.42 Å
W ×1; neighbours 6 Se at 2.52 Å
Se ×1; neighbours 3 Mo at 2.51 Å, 1 Mg at 2.83 Å
Se ×1; neighbours 3 W at 2.52 Å, 1 Mg at 2.90 Å
Se ×1; neighbours 3 W at 2.52 Å
Se ×1; neighbours 3 Mo at 2.51 Å
S ×1; neighbours 3 W at 2.42 Å
S ×1; neighbours 3 W at 2.42 Å
Volume 296.6 Å³ per formula unit, formation energy -147 kcal/mol

MgMoW2Se2S4
Space group Cm (No. 8), 20 atoms in the conventional cell
Cell: a = 5.528 Å, b = 3.192 Å, c = 32.226 Å, β = 93.29 °
Mg ×2; neighbours 1 S at 2.75 Å, 1 Se at 2.85 Å
Mo ×2; neighbours 6 Se at 2.50 Å
W ×2; neighbours 6 S at 2.41 Å
W ×2; neighbours 6 S at 2.41 Å
Se ×2; neighbours 3 Mo at 2.50 Å
Se ×2; neighbours 3 Mo at 2.51 Å, 1 Mg at 2.85 Å
S ×2; neighbours 3 W at 2.41 Å
S ×2; neighbours 3 W at 2.41 Å
S ×2; neighbours 3 W at 2.42 Å, 1 Mg at 2.75 Å
S ×2; neighbours 3 W at 2.41 Å
Volume 283.8 Å³ per formula unit, formation energy -166 kcal/mol

MgMo3WSe2S6
Space group P1 (No. 1), 13 atoms in the conventional cell
Cell: a = 3.185 Å, b = 3.185 Å, c = 37.096 Å, α = 89.08 °, β = 88.24 °, γ = 60.00 °
Mg ×1; neighbours 2 S at 2.68 Å
Mo ×1; neighbours 6 S at 2.40 Å
Mo ×1; neighbours 6 S at 2.40 Å
Mo ×1; neighbours 6 Se at 2.50 Å
W ×1; neighbours 6 S at 2.41 Å
Se ×1; neighbours 3 Mo at 2.50 Å
Se ×1; neighbours 3 Mo at 2.50 Å
S ×1; neighbours 3 Mo at 2.40 Å
S ×1; neighbours 3 Mo at 2.40 Å
S ×1; neighbours 3 W at 2.41 Å
S ×1; neighbours 3 Mo at 2.41 Å, 1 Mg at 2.68 Å
S ×1; neighbours 3 W at 2.41 Å
S ×1; neighbours 3 Mo at 2.41 Å, 1 Mg at 2.68 Å
Volume 325.7 Å³ per formula unit, formation energy -239 kcal/mol

MgMo2WSe2S4
Space group P-6m2 (No. 187), 10 atoms in the conventional cell
Cell: a = 3.201 Å, c = 21.107 Å
Mg ×1; neighbours 2 S at 2.68 Å
Mo ×2; neighbours 6 S at 2.41 Å
W ×1; neighbours 6 Se at 2.51 Å
Se ×2; neighbours 3 W at 2.51 Å
S ×2; neighbours 3 Mo at 2.41 Å, 1 Mg at 2.68 Å
S ×2; neighbours 3 Mo at 2.41 Å
Volume 187.3 Å³ per formula unit, formation energy -174 kcal/mol

MgMoW2Se4S2
Space group P1 (No. 1), 10 atoms in the conventional cell
Cell: a = 3.239 Å, b = 3.239 Å, c = 32.210 Å, α = 88.23 °, β = 87.64 °, γ = 60.00 °
Mg ×1; neighbours 1 S at 2.66 Å, 1 Se at 2.91 Å
Mo ×1; neighbours 6 S at 2.42 Å
W ×1; neighbours 6 Se at 2.52 Å
W ×1; neighbours 6 Se at 2.52 Å
Se ×1; neighbours 3 W at 2.52 Å
Se ×1; neighbours 3 W at 2.52 Å
Se ×1; neighbours 3 W at 2.52 Å, 1 Mg at 2.91 Å
Se ×1; neighbours 3 W at 2.52 Å
S ×1; neighbours 3 Mo at 2.42 Å
S ×1; neighbours 3 Mo at 2.42 Å, 1 Mg at 2.66 Å
Volume 292.4 Å³ per formula unit, formation energy -143 kcal/mol

---

## Polymorphs of AlMoW2O8 (±7 meV/atom)

A) P2/c, 124.9 Å³ per formula unit, relative energy 0 meV/atom; a = 5.000 Å, b = 5.477 Å, c = 10.127 Å, β = 115.7 °
   Al: 6 O at 1.86–1.94 Å
   Mo: 6 O at 2.03–2.09 Å
   W: 6 O at 1.88–2.11 Å, 1 W at 2.65 Å
   O: 1 to 2 W at 1.88–2.11 Å, 0 to 1 Al at 1.86–1.94 Å, 0 to 1 Mo at 2.03–2.09 Å
B) P1, 135.3 Å³ per formula unit, relative energy 94 meV/atom; a = 5.046 Å, b = 5.056 Å, c = 5.768 Å, α = 74.0 °, β = 84.0 °, γ = 73.2 °
   Al: 5 O at 1.77–1.94 Å
   Mo: 6 O at 1.99–2.21 Å, 2 W at 2.64–2.68 Å
   W: 6 O at 1.78–2.23 Å, 1 Mo at 2.64–2.68 Å
   O: 0 to 1 Al at 1.77–1.94 Å, 1 to 2 W at 1.78–2.23 Å, 0 to 1 Mo at 1.99–2.21 Å